# Relaxed crystal structures (calculated, from a machine-learned potential, ±0.7 kcal/mol per atom)

### TiVO4
Space group P2_1/c (No. 14), 24 atoms in the conventional cell
Cell: a = 7.342 Å, b = 4.604 Å, c = 9.649 Å, β = 129.07 °
Ti ×4 at 0.1049 0.5352 0.1860
V ×4 at 0.3639 0.4997 0.5787
O ×4 at 0.1186 0.2877 0.3568
O ×4 at 0.3780 0.2578 0.7224
O ×4 at 0.6258 0.1915 0.1054
O ×4 at 0.8724 0.2176 0.4809
Volume 63.3 Å³ per formula unit, formation energy -392 kcal/mol

### TiV15O24
Space group P1 (No. 1), 40 atoms in the conventional cell
Cell: a = 5.451 Å, b = 8.922 Å, c = 8.931 Å, α = 68.19 °, β = 84.50 °, γ = 84.41 °
Ti ×1 at 0.2996 0.0761 0.0774
V ×1 at 0.8018 0.5750 0.0760
V ×1 at 0.6935 0.1746 0.1716
V ×1 at 0.7007 0.4245 0.4258
V ×1 at 0.1975 0.6737 0.1769
V ×1 at 0.8004 0.8253 0.3260
V ×1 at 0.8030 0.0765 0.5734
V ×1 at 0.3041 0.3254 0.3258
V ×1 at 0.8024 0.3242 0.8268
V ×1 at 0.2022 0.1735 0.6727
V ×1 at 0.3008 0.5745 0.5763
V ×1 at 0.6967 0.6742 0.6751
V ×1 at 0.1981 0.9222 0.4270
V ×1 at 0.1972 0.4273 0.9229
V ×1 at 0.3014 0.8257 0.8260
V ×1 at 0.7010 0.9239 0.9234
O ×1 at 0.8487 0.3838 0.0203
O ×1 at 0.0127 0.0240 0.2188
O ×1 at 0.3330 0.2797 0.1246
O ×1 at 0.0021 0.4698 0.2812
O ×1 at 0.8482 0.7786 0.1239
O ×1 at 0.3461 0.8802 0.0295
O ×1 at 0.5013 0.5309 0.2201
O ×1 at 0.6518 0.2243 0.3806
O ×1 at 0.8523 0.2780 0.6273
O ×1 at 0.4956 0.9652 0.2787
O ×1 at 0.1565 0.1236 0.4700
O ×1 at 0.6524 0.6248 0.4721
O ×1 at 0.8455 0.8754 0.5280
O ×1 at 0.3472 0.3744 0.5305
O ×1 at 0.5010 0.0263 0.7216
O ×1 at 0.9980 0.5285 0.7211
O ×1 at 0.1502 0.7196 0.3767
O ×1 at 0.3464 0.7759 0.6265
O ×1 at 0.4962 0.4722 0.7789
O ×1 at 0.0037 0.9730 0.7754
O ×1 at 0.6487 0.1253 0.9640
O ×1 at 0.1575 0.2167 0.8803
O ×1 at 0.6518 0.7243 0.8738
O ×1 at 0.1529 0.6291 0.9730
Volume 400.5 Å³ per formula unit, formation energy -2391 kcal/mol

### TiV3O8
Space group P1 (No. 1), 24 atoms in the conventional cell
Cell: a = 3.731 Å, b = 7.623 Å, c = 10.203 Å, α = 90.38 °, β = 100.12 °, γ = 103.92 °
Ti ×1 at 0.3077 0.6696 0.9490
Ti ×1 at 0.3049 0.1695 0.4493
V ×1 at 0.6566 0.9427 0.2613
V ×1 at 0.6584 0.4426 0.7612
V ×1 at 0.6927 0.3312 0.0577
V ×1 at 0.4460 0.5517 0.2426
V ×1 at 0.3307 0.0520 0.7428
V ×1 at 0.6844 0.8311 0.5582
O ×1 at 0.8499 0.0179 0.7154
O ×1 at 0.8670 0.5176 0.2150
O ×1 at 0.7575 0.0890 0.4350
O ×1 at 0.7617 0.5891 0.9348
O ×1 at 0.6300 0.6415 0.6357
O ×1 at 0.6352 0.1417 0.1354
O ×1 at 0.5575 0.7412 0.3727
O ×1 at 0.5521 0.2413 0.8719
O ×1 at 0.4387 0.7599 0.1274
O ×1 at 0.4347 0.2598 0.6276
O ×1 at 0.3586 0.8639 0.8634
O ×1 at 0.3540 0.3635 0.3633
O ×1 at 0.2353 0.4100 0.0621
O ×1 at 0.2259 0.9101 0.5628
O ×1 at 0.1309 0.4815 0.7777
O ×1 at 0.1295 0.9815 0.2778
Volume 138.5 Å³ per formula unit, formation energy -739 kcal/mol

### TiWO4
Space group P2/m (No. 10), 18 atoms in the conventional cell
Cell: a = 4.755 Å, b = 2.847 Å, c = 14.209 Å, β = 90.59 °
Ti ×2 at 0.4986 0.0000 0.3414
Ti ×1 at 0.0000 0.5000 0.5000
W ×1 at 0.5000 0.0000 0.0000
W ×2 at 0.0034 0.5000 0.1744
O ×2 at 0.6829 0.5000 0.4049
O ×2 at 0.7239 0.5000 0.0728
O ×2 at 0.7007 0.5000 0.7286
O ×2 at 0.8173 0.0000 0.5660
O ×2 at 0.7789 0.0000 0.8994
O ×2 at 0.7875 0.0000 0.2432
Volume 64.1 Å³ per formula unit, formation energy -357 kcal/mol

### TiW2O8
Space group P-1 (No. 2), 11 atoms in the conventional cell
Cell: a = 4.828 Å, b = 5.131 Å, c = 6.362 Å, α = 69.51 °, β = 89.59 °, γ = 75.25 °
Ti ×1 at 0.5000 0.0000 0.0000
W ×2 at 0.7564 0.5306 0.8077
O ×2 at 0.8489 0.7389 0.5618
O ×2 at 0.6319 0.2635 0.7397
O ×2 at 0.8699 0.7149 0.0353
O ×2 at 0.5978 0.2312 0.1559
Volume 142.2 Å³ per formula unit, formation energy -606 kcal/mol

### YTiW2O8
Space group P-1 (No. 2), 12 atoms in the conventional cell
Cell: a = 4.783 Å, b = 5.544 Å, c = 6.082 Å, α = 104.83 °, β = 90.05 °, γ = 108.12 °
Y ×1 at 0.0000 0.0000 0.5000
Ti ×1 at 0.5000 0.0000 0.0000
W ×2 at 0.2796 0.4849 0.1460
O ×2 at 0.2070 0.6984 0.4067
O ×2 at 0.3014 0.2114 0.2562
O ×2 at 0.1594 0.6879 0.9450
O ×2 at 0.3324 0.2217 0.8223
Volume 147.6 Å³ per formula unit, formation energy -726 kcal/mol

### YTiW2O8
Space group P-1 (No. 2), 24 atoms in the conventional cell
Cell: a = 5.062 Å, b = 5.572 Å, c = 9.775 Å, α = 89.13 °, β = 85.05 °, γ = 89.38 °
Y ×2 at 0.7453 0.3225 0.2538
Ti ×2 at 0.2489 0.6579 0.2590
W ×2 at 0.7178 0.8733 0.4931
W ×2 at 0.7756 0.8587 0.0082
O ×2 at 0.5762 0.6405 0.1380
O ×2 at 0.9069 0.6477 0.3583
O ×2 at 0.5821 0.1264 0.6340
O ×2 at 0.9306 0.1237 0.8717
O ×2 at 0.1241 0.3726 0.1197
O ×2 at 0.3651 0.3839 0.3716
O ×2 at 0.5739 0.1150 0.0926
O ×2 at 0.9413 0.1198 0.4057
Volume 137.3 Å³ per formula unit, formation energy -754 kcal/mol

### Zn2TiWO6
Space group R3 (No. 146), 30 atoms in the conventional cell
Cell: a = 5.153 Å, c = 13.718 Å
Ti ×3 at 0.6667 0.3333 0.8173
Zn ×3 at 0.3333 0.6667 0.8706
Zn ×3 at 0.0000 0.0000 0.7033
W ×3 at 0.0000 0.0000 0.9846
O ×9 at 0.6991 0.0437 0.9072
O ×9 at 0.6242 0.6331 0.7413
Volume 105.1 Å³ per formula unit, formation energy -506 kcal/mol

---

# Mixtures of solids and their lowest-energy products at 0 K

TiO2 + CO2: no products of lower energy found

CrN + LuN: no products of lower energy found

---

TiO2 + Ru: no products of lower energy found

3 TcBr4 + 4 La -> 3 Tc + 4 LaBr3
Formation energies (kJ/mol): TcBr4 -209; La 0; Tc 0; LaBr3 -885.
ΔE = 3×(0) + 4×(-885) − 3×(-209) − 4×(0) = -2913 ± 40 kJ/mol

---

# Reactions of solids, 0 K

TiO2 + Nb2O5 -> TiNb2O7   4 ± 4 kcal/mol
P2O5 + PtO2 -> PtP2O7   −22 ± 4 kcal/mol
CdSe + Tm2Se3 -> CdTm2Se4   −2 ± 5 kcal/mol